# Relaxed crystal structure (calculated, from a machine-learned potential, ±0.7 kcal/mol per atom)

Rb10Cd7Al24Si24O96
Space group P1 (No. 1), 161 atoms in the conventional cell
Cell: a = 17.554 Å, b = 17.555 Å, c = 17.559 Å, α = 60.16 °, β = 60.20 °, γ = 60.21 °
Rb: neighbours 6 O at 2.65–3.58 Å
Al: neighbours 4 O at 1.69–1.81 Å
Cd: neighbours 3 to 6 O at 2.11–2.46 Å
Si: neighbours 4 O at 1.58–1.68 Å
O: neighbours 1 Si at 1.58–1.68 Å, 1 Al at 1.69–1.81 Å, 0 to 2 Rb at 2.65–3.58 Å, 0 to 1 Cd at 2.11–2.46 Å
Volume 3842.7 Å³ per formula unit, formation energy -11147 kcal/mol